## Crystal structures (calculated, machine-learned potential, ±6 kJ/mol per atom)

### LiMnF3
Space group P-31c (No. 163), 20 atoms in the conventional cell
Cell: a = 5.283 Å, c = 9.546 Å
Li ×4 at 0.3333 0.6667 0.9381; neighbours 3 F at 1.89 Å
Mn ×2 at 0.0000 0.0000 0.7500; neighbours 6 F at 2.13 Å
Mn ×2 at 0.3333 0.6667 0.2500; neighbours 6 F at 2.08 Å
F ×12 at 0.0069 0.6667 0.3718; neighbours 1 Li at 1.89 Å, 2 Mn at 2.08–2.13 Å
Volume 57.7 Å³ per formula unit, formation energy -1444 kJ/mol

### PuPd3
Space group Pm-3m (No. 221), 4 atoms in the conventional cell
Cell: a = 4.091 Å
Pu ×1 at 0.0000 0.0000 0.0000; neighbours 12 Pd at 2.89 Å, 6 Pu at 4.09 Å
Pd ×3 at 0.0000 0.5000 0.5000; neighbours 8 Pd at 2.89 Å, 4 Pu at 2.89 Å
Volume 68.5 Å³ per formula unit, formation energy -290 kJ/mol
Same arrangement of atoms: VZn3, HoPb3, CsLa3, PrEr3

### SrH4P2O6
Space group P-1 (No. 2), 26 atoms in the conventional cell
Cell: a = 5.776 Å, b = 7.177 Å, c = 7.912 Å, α = 97.15 °, β = 104.69 °, γ = 106.87 °
Sr ×2 at 0.3363 0.7134 0.5422; neighbours 8 O at 2.50–2.72 Å
P ×2 at 0.0492 0.2713 0.1669; neighbours 1 H at 1.39 Å, 3 O at 1.50–1.58 Å
P ×2 at 0.3265 0.2405 0.7259; neighbours 1 H at 1.39 Å, 3 O at 1.50–1.59 Å
H ×2 at 0.0592 0.9428 0.2905; neighbours 1 O at 0.99 Å
H ×2 at 0.2344 0.9655 0.0532; neighbours 1 O at 0.99 Å
H ×2 at 0.1512 0.3921 0.0610; neighbours 1 P at 1.39 Å
H ×2 at 0.4128 0.2727 0.9116; neighbours 1 P at 1.39 Å
O ×2 at 0.2260 0.8616 0.9556; neighbours 1 H at 0.99 Å, 1 P at 1.58 Å
O ×2 at 0.0270 0.1851 0.6809; neighbours 1 H at 0.99 Å, 1 P at 1.59 Å, 1 Sr at 2.72 Å
O ×2 at 0.0151 0.3949 0.3193; neighbours 1 P at 1.50 Å, 2 Sr at 2.52–2.58 Å
O ×2 at 0.4268 0.4295 0.6659; neighbours 1 P at 1.50 Å, 2 Sr at 2.50–2.68 Å
O ×2 at 0.2101 0.1404 0.2154; neighbours 1 P at 1.52 Å, 1 Sr at 2.65 Å
O ×2 at 0.6011 0.9265 0.3546; neighbours 1 P at 1.50 Å, 2 Sr at 2.50–2.69 Å
Volume 148.3 Å³ per formula unit, formation energy -2507 kJ/mol